Relaxed crystal structures (computed, ±0.05 eV/atom)

### Na2ScAuF6
Space group Fm-3m (No. 225), 40 atoms in the conventional cell
Cell: a = 8.767 Å
Na ×8 at 0.2500 0.7500 0.7500
Sc ×4 at 0.5000 0.0000 0.0000; neighbours 6 F at 1.99 Å
Au ×4 at 0.5000 0.5000 0.0000; neighbours 6 F at 2.39 Å
F ×24 at 0.2269 0.5000 0.0000; neighbours 1 Sc at 1.99 Å, 1 Au at 2.39 Å
Volume 168.4 Å³ per formula unit, formation energy -2.709 eV/atom
Same arrangement of atoms: CsK2SbCl6

### MnCoSi2
Space group P2_1 (No. 4), 8 atoms in the conventional cell
Cell: a = 4.489 Å, b = 4.442 Å, c = 4.493 Å, β = 90.30 °
Mn ×2 at 0.8922 0.6374 0.1313; neighbours 7 Si at 2.29–2.51 Å, 2 Mn at 2.70 Å, 4 Co at 2.74–2.79 Å
Co ×2 at 0.3902 0.3633 0.3631; neighbours 7 Si at 2.28–2.51 Å, 2 Co at 2.72 Å, 4 Mn at 2.74–2.79 Å
Si ×2 at 0.0896 0.6575 0.6483; neighbours 3 Co at 2.28–2.51 Å, 4 Mn at 2.35–2.51 Å
Si ×2 at 0.5891 0.3419 0.8422; neighbours 3 Mn at 2.29–2.50 Å, 4 Co at 2.32–2.51 Å
Volume 44.8 Å³ per formula unit, formation energy -0.425 eV/atom